Crystal structures (computed, machine-learned potential, ±0.03 eV per atom)

TaSe2
Space group P-6m2 (No. 187), 12 atoms in the conventional cell
Cell: a = 3.432 Å, c = 25.352 Å
Ta ×2 at 0.6667 0.3333 0.7512; neighbours 6 Se at 2.59 Å
Ta ×1 at 0.3333 0.6667 0.5000; neighbours 6 Se at 2.59 Å
Ta ×1 at 0.6667 0.3333 0.0000; neighbours 6 Se at 2.59 Å
Se ×2 at 0.0000 0.0000 0.8168; neighbours 3 Ta at 2.59 Å
Se ×2 at 0.3333 0.6667 0.9343; neighbours 3 Ta at 2.59 Å
Se ×2 at 0.0000 0.0000 0.6854; neighbours 3 Ta at 2.59 Å
Se ×2 at 0.6667 0.3333 0.4343; neighbours 3 Ta at 2.59 Å
Volume 64.7 Å³ per formula unit, formation energy -2.84 eV per formula unit

---

TaSe2
Space group P6_3/mmc (No. 194), 12 atoms in the conventional cell
Cell: a = 3.447 Å, c = 24.929 Å
Ta ×2 at 0.0000 0.0000 0.0000; neighbours 6 Se at 2.58 Å
Ta ×2 at 0.0000 0.0000 0.2500; neighbours 6 Se at 2.59 Å
Se ×4 at 0.3333 0.6667 0.0661; neighbours 3 Ta at 2.58 Å
Se ×4 at 0.3333 0.6667 0.6835; neighbours 3 Ta at 2.59 Å
Volume 64.1 Å³ per formula unit, formation energy -2.81 eV per formula unit

Crystal structure

TaSe2
Space group R3m (No. 160), 18 atoms in the conventional cell
Cell: a = 3.447 Å, c = 37.483 Å
Ta ×3 at 0.0000 0.0000 0.9169; neighbours 6 Se at 2.58 Å
Ta ×3 at 0.3333 0.6667 0.7497; neighbours 6 Se at 2.59 Å
Se ×3 at 0.6667 0.3333 0.9609; neighbours 3 Ta at 2.58 Å
Se ×3 at 0.6667 0.3333 0.7940; neighbours 3 Ta at 2.59 Å
Se ×3 at 0.3333 0.6667 0.8729; neighbours 3 Ta at 2.58 Å
Se ×3 at 0.6667 0.3333 0.7055; neighbours 3 Ta at 2.59 Å
Volume 64.3 Å³ per formula unit, formation energy -2.81 eV per formula unit